# Crystal structures (computed, from a machine-learned potential, ±6 kJ/mol per atom)

TiMnSb
Space group P6_3/mmc (No. 194), 6 atoms in the conventional cell
Cell: a = 4.548 Å, c = 5.633 Å
Ti ×2 at 0.0000 0.0000 0.0000; neighbours 2 Ti at 2.82 Å, 6 Mn at 2.98 Å, 6 Sb at 2.98 Å
Mn ×2 at 0.6667 0.3333 0.2500; neighbours 5 Sb at 2.63–2.82 Å, 6 Ti at 2.98 Å
Sb ×2 at 0.6667 0.3333 0.7500; neighbours 5 Mn at 2.63–2.82 Å, 6 Ti at 2.98 Å
Volume 50.4 Å³ per formula unit, formation energy -90 kJ/mol

---

ErC2O6
Space group Cm (No. 8), 36 atoms in the conventional cell
Cell: a = 7.486 Å, b = 14.985 Å, c = 4.756 Å, β = 90.24 °
Er ×4 at 0.4986 0.3014 0.9938; neighbours 9 O at 2.27–2.64 Å
C ×2 at 0.1043 0.0000 0.9905; neighbours 2 O at 1.25 Å, 1 C at 1.55 Å
C ×2 at 0.8979 0.0000 0.9852; neighbours 2 O at 1.25 Å, 1 C at 1.55 Å
C ×4 at 0.1918 0.2238 0.4964; neighbours 3 O at 1.28 Å
O ×4 at 0.0487 0.1767 0.4945; neighbours 1 C at 1.28 Å, 2 Er at 2.43 Å
O ×4 at 0.6778 0.4251 0.9922; neighbours 1 C at 1.25 Å, 1 Er at 2.29 Å
O ×4 at 0.3238 0.4251 0.9828; neighbours 1 C at 1.25 Å, 1 Er at 2.27 Å
O ×4 at 0.2545 0.2469 0.7356; neighbours 1 C at 1.28 Å, 2 Er at 2.34–2.39 Å
O ×4 at 0.2543 0.2479 0.2590; neighbours 1 C at 1.28 Å, 2 Er at 2.37–2.40 Å
O ×4 at 0.5039 0.1293 0.1110; neighbours 1 Er at 2.64 Å
Volume 133.4 Å³ per formula unit, formation energy -1505 kJ/mol

---

U3Ni3Bi4
Space group I-43d (No. 220), 40 atoms in the conventional cell
Cell: a = 9.567 Å
U ×12 at 0.5000 0.7500 0.3750; neighbours 4 Ni at 2.93 Å, 8 Bi at 3.30–3.32 Å, 8 U at 4.47 Å
Ni ×12 at 0.5000 0.7500 0.8750; neighbours 4 Bi at 2.67 Å, 4 U at 2.93 Å
Bi ×16 at 0.1675 0.1675 0.1675; neighbours 3 Ni at 2.67 Å, 6 U at 3.30–3.32 Å, 3 Bi at 3.57 Å
Volume 218.9 Å³ per formula unit, formation energy -414 kJ/mol

---

AlHO2
Space group Pnma (No. 62), 16 atoms in the conventional cell
Cell: a = 9.379 Å, b = 2.833 Å, c = 4.391 Å
Al ×4 at 0.3553 0.7500 0.9541; neighbours 6 O at 1.84–1.97 Å
H ×4 at 0.5876 0.7500 0.5911; neighbours 1 O at 0.99 Å
O ×4 at 0.6989 0.7500 0.2887; neighbours 3 Al at 1.84 Å
O ×4 at 0.5536 0.7500 0.8041; neighbours 1 H at 0.99 Å, 3 Al at 1.97 Å
Volume 29.2 Å³ per formula unit, formation energy -1018 kJ/mol